## Crystal structures (calculated, ±0.05 eV/atom)

SrNdFeRuO6
Space group Pc (No. 7), 20 atoms in the conventional cell
Cell: a = 5.487 Å, b = 5.552 Å, c = 9.510 Å, β = 125.19 °
Sr ×2 at 0.7559 0.7162 0.2504
Nd ×2 at 0.2398 0.1993 0.2505
Fe ×2 at 0.5001 0.2561 0.0004
Ru ×2 at 0.9995 0.2519 0.4997
O ×2 at 0.7531 0.0324 0.5343
O ×2 at 0.2522 0.5468 0.9566
O ×2 at 0.8428 0.4554 0.0440
O ×2 at 0.1813 0.9707 0.4642
O ×2 at 0.6640 0.2604 0.2506
O ×2 at 0.3113 0.7705 0.2493
Volume 118.4 Å³ per formula unit, formation energy -2.405 eV/atom

---

FeOF
Space group Pm (No. 6), 36 atoms in the conventional cell
Cell: a = 9.236 Å, b = 3.026 Å, c = 13.872 Å, β = 90.13 °
Fe ×1 at 0.9929 0.5000 0.9946
Fe ×1 at 0.9805 0.5000 0.6682
Fe ×1 at 0.9898 0.5000 0.3270
Fe ×1 at 0.7695 0.0000 0.8357
Fe ×1 at 0.7485 0.0000 0.5169
Fe ×1 at 0.7726 0.0000 0.1633
Fe ×1 at 0.4975 0.5000 0.6573
Fe ×1 at 0.4820 0.5000 0.9974
Fe ×1 at 0.4828 0.5000 0.3358
Fe ×1 at 0.2473 0.0000 0.8485
Fe ×1 at 0.2694 0.0000 0.5034
Fe ×1 at 0.2776 0.0000 0.1655
O ×1 at 0.8988 0.0000 0.7291
O ×1 at 0.9045 0.0000 0.0665
O ×1 at 0.8431 0.5000 0.8978
O ×1 at 0.8499 0.5000 0.2358
O ×1 at 0.8510 0.5000 0.5608
O ×1 at 0.5932 0.0000 0.6023
O ×1 at 0.4055 0.0000 0.0625
O ×1 at 0.4038 0.0000 0.4006
O ×1 at 0.3524 0.5000 0.8937
O ×1 at 0.3403 0.5000 0.5685
O ×1 at 0.3500 0.5000 0.2328
O ×1 at 0.0979 0.0000 0.9359
F ×1 at 0.9036 0.0000 0.3994
F ×1 at 0.6414 0.5000 0.7695
F ×1 at 0.6581 0.5000 0.4296
F ×1 at 0.6509 0.5000 0.1011
F ×1 at 0.6010 0.0000 0.9337
F ×1 at 0.6021 0.0000 0.2670
F ×1 at 0.3964 0.0000 0.7322
F ×1 at 0.1526 0.5000 0.7614
F ×1 at 0.1525 0.5000 0.1080
F ×1 at 0.1435 0.5000 0.4310
F ×1 at 0.0961 0.0000 0.5965
F ×1 at 0.1008 0.0000 0.2708
Volume 32.3 Å³ per formula unit, formation energy -2.084 eV/atom

---

Cs3HSe2O8
Space group Cm (No. 8), 28 atoms in the conventional cell
Cell: a = 10.777 Å, b = 6.310 Å, c = 8.347 Å, β = 112.30 °
Cs ×2 at 0.7992 0.0000 0.3911
Cs ×2 at 0.1958 0.0000 0.6046
Cs ×2 at 0.9971 0.0000 0.0071
H ×2 at 0.5257 0.0000 0.9989
Se ×2 at 0.5704 0.0000 0.7581
Se ×2 at 0.4230 0.0000 0.2321
O ×2 at 0.7115 0.0000 0.7326
O ×2 at 0.2837 0.0000 0.2664
O ×2 at 0.6147 0.0000 0.9803
O ×2 at 0.3896 0.0000 0.0203
O ×4 at 0.4831 0.7855 0.6914
O ×4 at 0.5115 0.7869 0.3128
Volume 262.6 Å³ per formula unit, formation energy -1.500 eV/atom

---

LiFe5P3O13
Space group P-1 (No. 2), 44 atoms in the conventional cell
Cell: a = 6.311 Å, b = 8.412 Å, c = 9.450 Å, α = 93.77 °, β = 92.04 °, γ = 90.68 °
Li ×2 at 0.2432 0.4057 0.4246
Fe ×2 at 0.9928 0.1349 0.7776
Fe ×2 at 0.2447 0.8484 0.8961
Fe ×2 at 0.2539 0.7804 0.5527
Fe ×2 at 0.2960 0.5715 0.0806
Fe ×2 at 0.5054 0.1254 0.7756
P ×2 at 0.2564 0.4706 0.7396
P ×2 at 0.2487 0.1065 0.4775
P ×2 at 0.2525 0.1745 0.0884
O ×2 at 0.0631 0.3606 0.7402
O ×2 at 0.0564 0.2073 0.4473
O ×2 at 0.0568 0.0993 0.1525
O ×2 at 0.2522 0.1213 0.9282
O ×2 at 0.2508 0.5990 0.8640
O ×2 at 0.2558 0.0518 0.6327
O ×2 at 0.2523 0.5505 0.5961
O ×2 at 0.2510 0.9463 0.3862
O ×2 at 0.2563 0.7979 0.0997
O ×2 at 0.2426 0.3532 0.1141
O ×2 at 0.4670 0.3802 0.7553
O ×2 at 0.4351 0.2163 0.4533
O ×2 at 0.5437 0.8886 0.8421
Volume 250.1 Å³ per formula unit, formation energy -2.113 eV/atom

---

Li4Ni5BiO12
Space group C2 (No. 5), 44 atoms in the conventional cell
Cell: a = 5.080 Å, b = 8.719 Å, c = 9.813 Å, β = 99.23 °
Li ×4 at 0.3903 0.1644 0.7404
Li ×4 at 0.4053 0.8175 0.7386
Ni ×2 at 0.5000 0.3347 0.5000
Ni ×2 at 0.5000 0.8392 0.0000
Ni ×2 at 0.5000 0.1726 0.0000
Ni ×2 at 0.5000 0.6649 0.5000
Ni ×2 at 0.5000 0.9962 0.5000
Bi ×2 at 0.5000 0.5087 0.0000
O ×4 at 0.3760 0.3242 0.1113
O ×4 at 0.2980 0.1762 0.4018
O ×4 at 0.3238 0.8182 0.3919
O ×4 at 0.2086 0.9979 0.5962
O ×4 at 0.3698 0.6772 0.1206
O ×4 at 0.3910 0.0168 0.1119
Volume 214.5 Å³ per formula unit, formation energy -1.342 eV/atom

---

SnP4O11
Space group P2_1/c (No. 14), 64 atoms in the conventional cell
Cell: a = 5.459 Å, b = 22.410 Å, c = 7.558 Å, β = 102.12 °
Sn ×4 at 0.5636 0.9012 0.9263
P ×4 at 0.2187 0.5765 0.9842
P ×4 at 0.0354 0.1954 0.2462
P ×4 at 0.1150 0.1799 0.6451
P ×4 at 0.9882 0.0157 0.2434
O ×4 at 0.3343 0.3419 0.2720
O ×4 at 0.4699 0.5827 0.0958
O ×4 at 0.2089 0.5307 0.8265
O ×4 at 0.0827 0.0534 0.1117
O ×4 at 0.2080 0.8341 0.7731
O ×4 at 0.1729 0.1961 0.4579
O ×4 at 0.2271 0.3225 0.6437
O ×4 at 0.2569 0.4861 0.3000
O ×4 at 0.9808 0.2653 0.2101
O ×4 at 0.1172 0.6362 0.8864
O ×4 at 0.9981 0.0579 0.4213
Volume 226.0 Å³ per formula unit, formation energy -2.234 eV/atom

## Crystal structures (±3 kJ/mol per atom)

### Li4CoOF4
Space group I4/mmm (No. 139), 20 atoms in the conventional cell
Cell: a = 2.864 Å, c = 20.445 Å
Li ×4 at 0.5000 0.5000 0.3956; neighbours 5 F at 1.99–2.03 Å, 1 O at 2.13 Å
Li ×4 at 0.5000 0.5000 0.2025; neighbours 6 F at 1.95–2.03 Å
Co ×2 at 0.5000 0.5000 0.0000; neighbours 4 O at 2.03 Å, 2 F at 2.19 Å
O ×2 at 0.0000 0.0000 0.0000; neighbours 4 Co at 2.03 Å, 2 Li at 2.13 Å
F ×4 at 0.0000 0.0000 0.3931; neighbours 5 Li at 1.95–2.03 Å, 1 Co at 2.19 Å
F ×4 at 0.0000 0.0000 0.2019; neighbours 6 Li at 1.95–2.03 Å
Volume 83.8 Å³ per formula unit, formation energy -2672 kJ/mol
Same arrangement of atoms: CdIn4As4Te, Er4ThCN4, HfNb4CN4, Cd4InAsTe4

### Ag14MgPb6O18
Space group P1 (No. 1), 39 atoms in the conventional cell
Cell: a = 8.656 Å, b = 8.680 Å, c = 8.755 Å, α = 72.41 °, β = 73.18 °, γ = 72.03 °
Mg ×1 at 0.4360 0.4489 0.4533; neighbours 3 O at 1.93–1.98 Å
Ag ×1 at 0.1492 0.6875 0.1729; neighbours 2 O at 2.09–2.12 Å
Ag ×1 at 0.8181 0.8308 0.3525; neighbours 2 O at 2.11 Å
Ag ×1 at 0.3394 0.8353 0.8368; neighbours 2 O at 2.09–2.10 Å
Ag ×1 at 0.4870 0.4971 0.0277; neighbours 2 O at 2.14–2.18 Å
Ag ×1 at 0.9205 0.9106 0.9366; neighbours 3 O at 2.27–2.33 Å
Ag ×1 at 0.7666 0.7539 0.7577; neighbours 3 O at 2.20–2.34 Å
Ag ×1 at 0.5897 0.6089 0.6275; neighbours 3 O at 2.31–2.36 Å
Ag ×1 at 0.6680 0.1623 0.1743; neighbours 2 O at 2.10 Å
Ag ×1 at 0.2429 0.2550 0.2492; neighbours 3 O at 2.25–2.30 Å
Ag ×1 at 0.0592 0.0929 0.0827; neighbours 3 O at 2.25–2.31 Å
Ag ×1 at 0.0030 0.5001 0.5044; neighbours 2 O at 2.14–2.16 Å
Ag ×1 at 0.1550 0.1606 0.6813; neighbours 2 O at 2.08–2.10 Å
Ag ×1 at 0.8164 0.3290 0.8487; neighbours 2 O at 2.08–2.12 Å
Ag ×1 at 0.4875 0.0201 0.5039; neighbours 2 O at 2.15 Å
Pb ×1 at 0.4896 0.8387 0.1765; neighbours 6 O at 2.18–2.28 Å
Pb ×1 at 0.1666 0.8388 0.5043; neighbours 6 O at 2.15–2.23 Å
Pb ×1 at 0.8184 0.5026 0.1885; neighbours 6 O at 2.13–2.27 Å
Pb ×1 at 0.1462 0.5041 0.8467; neighbours 6 O at 2.39–2.60 Å
Pb ×1 at 0.8263 0.1711 0.5135; neighbours 6 O at 2.19–2.30 Å
Pb ×1 at 0.4930 0.1693 0.8442; neighbours 6 O at 2.14–2.31 Å
O ×1 at 0.2208 0.8693 0.2347; neighbours 2 Ag at 2.12–2.31 Å, 2 Pb at 2.18–2.22 Å
O ×1 at 0.4384 0.8193 0.4450; neighbours 2 Ag at 2.15–2.36 Å, 2 Pb at 2.22 Å
O ×1 at 0.0805 0.4935 0.1340; neighbours 2 Ag at 2.09–2.25 Å, 2 Pb at 2.16–2.39 Å
O ×1 at 0.7571 0.7730 0.1611; neighbours 2 Ag at 2.13–2.30 Å, 2 Pb at 2.18 Å
O ×1 at 0.1489 0.7951 0.7633; neighbours 2 Ag at 2.09–2.27 Å, 2 Pb at 2.15–2.41 Å
O ×1 at 0.5220 0.8946 0.9081; neighbours 2 Ag at 2.10–2.34 Å, 2 Pb at 2.20–2.23 Å
O ×1 at 0.8923 0.8999 0.5271; neighbours 2 Ag at 2.11–2.21 Å, 2 Pb at 2.22 Å
O ×1 at 0.5374 0.5556 0.2307; neighbours 1 Mg at 1.96 Å, 1 Ag at 2.18 Å, 2 Pb at 2.27 Å
O ×1 at 0.2105 0.5689 0.5275; neighbours 1 Mg at 1.93 Å, 1 Ag at 2.14 Å, 2 Pb at 2.21–2.60 Å
O ×1 at 0.4773 0.1069 0.1129; neighbours 2 Ag at 2.10–2.26 Å, 2 Pb at 2.20–2.22 Å
O ×1 at 0.7954 0.4459 0.4581; neighbours 2 Ag at 2.16–2.36 Å, 2 Pb at 2.22 Å
O ×1 at 0.0980 0.1127 0.4850; neighbours 2 Ag at 2.10–2.30 Å, 2 Pb at 2.20–2.23 Å
O ×1 at 0.4411 0.4345 0.8289; neighbours 2 Ag at 2.14–2.31 Å, 2 Pb at 2.17–2.40 Å
O ×1 at 0.8417 0.2321 0.2489; neighbours 2 Ag at 2.10–2.28 Å, 2 Pb at 2.19–2.20 Å
O ×1 at 0.2329 0.2076 0.8627; neighbours 2 Ag at 2.08–2.25 Å, 2 Pb at 2.14–2.42 Å
O ×1 at 0.5411 0.2204 0.5618; neighbours 1 Mg at 1.98 Å, 1 Ag at 2.16 Å, 2 Pb at 2.30 Å
O ×1 at 0.8348 0.5183 0.9374; neighbours 2 Ag at 2.08–2.20 Å, 2 Pb at 2.13–2.55 Å
O ×1 at 0.7632 0.1392 0.7799; neighbours 2 Ag at 2.12–2.33 Å, 2 Pb at 2.19 Å
Volume 582.3 Å³ per formula unit, formation energy -2359 kJ/mol

### WN3F6
Space group Fm-3m (No. 225), 40 atoms in the conventional cell
Cell: a = 9.515 Å
W ×4 at 0.5000 0.0000 0.5000; neighbours 6 F at 1.83 Å
N ×8 at 0.2500 0.7500 0.7500
N ×4 at 0.0000 0.5000 0.0000
F ×24 at 0.1921 0.0000 0.0000; neighbours 1 W at 1.83 Å
Volume 215.4 Å³ per formula unit, formation energy -350 kJ/mol